Na2TiSiO5 polymorphs (computed, from a machine-learned potential, ±1.4 kcal/mol)

1) Pmc2_1, 106.8 Å³ per formula unit, energy above the lowest 1.4 kcal/mol; a = 9.143 Å, b = 4.769 Å, c = 9.795 Å
   Na: 6 O at 2.20–2.70 Å
   Ti: 5 O at 1.70–1.99 Å
   Si: 4 O at 1.62 Å
   O: 0 to 1 Si at 1.62 Å, 1 Ti at 1.70–1.99 Å, 2 to 4 Na at 2.20–2.70 Å
2) P4/nmm, 105.5 Å³ per formula unit, energy above the lowest 0.0 kcal/mol; a = 6.456 Å, c = 5.064 Å
   Na: 6 O at 2.29–2.56 Å
   Ti: 5 O at 1.70–1.98 Å
   Si: 4 O at 1.63 Å
   O: 1 Ti at 1.70–1.98 Å, 2 to 4 Na at 2.29–2.56 Å, 0 to 1 Si at 1.63 Å
3) P-1, 107.3 Å³ per formula unit, energy above the lowest 11.9 kcal/mol; a = 8.750 Å, b = 9.784 Å, c = 10.027 Å, α = 89.8 °, β = 89.7 °, γ = 88.7 °
   Na: 6 to 7 O at 2.22–3.04 Å
   Ti: 5 to 6 O at 1.70–2.70 Å
   Si: 4 O at 1.62–1.64 Å
   O: 0 to 1 Si at 1.62–1.64 Å, 1 to 2 Ti at 1.70–2.70 Å, 2 to 4 Na at 2.22–3.04 Å

Mg6TiSi polymorphs (±5 kJ/mol)

1) Amm2, 158.4 Å³ per formula unit, energy above the lowest 3.8 kJ/mol; a = 4.974 Å, b = 5.840 Å, c = 10.904 Å
   Mg (0.000, 0.249, 0.422): 8 Mg at 2.91–3.09 Å, 2 Si at 3.06–3.13 Å, 2 Ti at 3.07–3.12 Å
   Mg (0.500, 0.754, 0.080): 8 Mg at 2.87–3.16 Å, 2 Ti at 3.05 Å, 2 Si at 3.05 Å
   Mg (0.500, 0.000, 0.329): 10 Mg at 2.92–3.12 Å, 2 Ti at 3.00 Å
   Mg (0.500, 0.500, 0.322): 10 Mg at 2.92–3.16 Å, 2 Si at 3.00 Å
   Ti (0.000, 0.000, 0.175): 2 Si at 2.92 Å, 10 Mg at 3.00–3.12 Å
   Si (0.000, 0.500, 0.169): 2 Ti at 2.92 Å, 10 Mg at 3.00–3.13 Å

2) Amm2, 159.4 Å³ per formula unit, energy above the lowest 0.0 kJ/mol; a = 4.795 Å, b = 6.239 Å, c = 10.655 Å
   Mg (0.500, 0.252, 0.082): 8 Mg at 2.99–3.14 Å, 2 Ti at 3.00–3.18 Å, 2 Si at 3.06 Å
   Mg (0.500, 0.500, 0.833): 10 Mg at 2.98–3.11 Å, 2 Ti at 3.12 Å
   Mg (0.000, 0.246, 0.914): 1 Si at 2.89 Å, 8 Mg at 2.99–3.17 Å, 2 Ti at 3.01 Å
   Mg (0.000, 0.500, 0.668): 10 Mg at 2.98–3.11 Å, 2 Si at 3.12 Å
   Ti (0.500, 0.500, 0.323): 2 Si at 2.81 Å, 10 Mg at 3.00–3.18 Å
   Si (0.000, 0.500, 0.185): 2 Ti at 2.81 Å, 8 Mg at 2.89–3.12 Å

LiTiSi4O10 polymorphs (±7 meV/atom)

A) P2/c, 220.6 Å³ per formula unit, relative energy 23 meV/atom; a = 7.896 Å, b = 5.236 Å, c = 11.425 Å, β = 110.9 °
   Li: 4 O at 1.90 Å
   Ti: 4 O at 1.90 Å
   Si: 4 O at 1.60–1.62 Å
   O: 1 to 2 Si at 1.60–1.62 Å, 0 to 1 Ti at 1.90 Å, 0 to 1 Li at 1.90 Å

B) Pnc2, 187.3 Å³ per formula unit, relative energy 0 meV/atom; a = 4.774 Å, b = 7.137 Å, c = 10.993 Å
   Li: 6 O at 1.91–2.37 Å
   Ti: 6 O at 1.91–2.38 Å
   Si: 4 O at 1.57–1.67 Å
   O: 1 to 2 Si at 1.57–1.67 Å, 0 to 1 Li at 1.91–2.37 Å, 0 to 1 Ti at 1.91–2.38 Å

Relaxed crystal structures (±5 kJ/mol per atom)

TiSi2O6
Space group Pbca (No. 61), 72 atoms in the conventional cell
Cell: a = 5.260 Å, b = 17.921 Å, c = 8.697 Å
Ti ×8 at 0.6079 0.8741 0.6410; neighbours 6 O at 1.81–2.11 Å
Si ×8 at 0.7107 0.9761 0.3335; neighbours 4 O at 1.60–1.64 Å
Si ×8 at 0.4424 0.7750 0.3344; neighbours 4 O at 1.60–1.64 Å
O ×8 at 0.9566 0.9452 0.2462; neighbours 2 Si at 1.60 Å
O ×8 at 0.7947 0.9327 0.8185; neighbours 1 Si at 1.64 Å, 2 Ti at 1.98–2.11 Å
O ×8 at 0.7186 0.9452 0.5085; neighbours 1 Si at 1.62 Å, 1 Ti at 1.81 Å
O ×8 at 0.4264 0.8165 0.8220; neighbours 1 Si at 1.64 Å, 2 Ti at 1.99–2.11 Å
O ×8 at 0.9805 0.8053 0.9918; neighbours 1 Si at 1.62 Å, 1 Ti at 1.82 Å
O ×8 at 0.6786 0.8049 0.2347; neighbours 2 Si at 1.60 Å
Volume 102.5 Å³ per formula unit, formation energy −2760 kJ/mol

---

Nb3Al
Space group Pm-3n (No. 223), 8 atoms in the conventional cell
Cell: a = 5.165 Å
Nb ×6 at 0.2500 0.0000 0.5000; neighbours 10 Nb at 2.58–3.16 Å, 4 Al at 2.89 Å
Al ×2 at 0.0000 0.0000 0.0000; neighbours 12 Nb at 2.89 Å
Volume 68.9 Å³ per formula unit, formation energy −73 kJ/mol
Same arrangement of atoms: Ti3Hg, IrTl3, Nb3Pt, Nb3Au

---

Hg3TaF6
Space group P-31m (No. 162), 10 atoms in the conventional cell
Cell: a = 4.991 Å, c = 7.531 Å
Ta ×1 at 0.0000 0.0000 0.5000; neighbours 6 F at 1.90 Å
Hg ×2 at 0.6667 0.3333 0.0000; neighbours 6 Hg at 2.88 Å
Hg ×1 at 0.0000 0.0000 0.0000; neighbours 6 Hg at 2.88 Å
F ×6 at 0.3057 0.3057 0.3493; neighbours 1 Ta at 1.90 Å
Volume 162.5 Å³ per formula unit, formation energy −2216 kJ/mol

Relaxed crystal structure (±0.7 kcal/mol per atom)

### MgTiSi2O6
Space group P-1 (No. 2), 20 atoms in the conventional cell
Cell: a = 4.921 Å, b = 6.486 Å, c = 6.553 Å, α = 85.40 °, β = 83.31 °, γ = 81.27 °
Mg ×2 at 0.2384 0.7229 0.2723
Ti ×2 at 0.7226 0.9192 0.0747
Si ×2 at 0.7156 0.7896 0.5994
Si ×2 at 0.7818 0.3923 0.2100
O ×2 at 0.4139 0.7045 0.5893
O ×2 at 0.0809 0.4143 0.2988
O ×2 at 0.8599 0.8484 0.3790
O ×2 at 0.6200 0.6143 0.1470
O ×2 at 0.1424 0.7738 0.9657
O ×2 at 0.3369 0.0280 0.2413
Volume 102.5 Å³ per formula unit, formation energy -697 kcal/mol

Ti3Si polymorphs (±7 meV/atom)

1) Fm-3m, 61.5 Å³ per formula unit, relative energy 222 meV/atom; a = 6.266 Å
   Ti (0.250, 0.750, 0.750): 10 Ti at 2.71–3.13 Å, 4 Si at 2.71 Å
   Ti (0.000, 0.500, 0.000): 8 Ti at 2.71 Å, 6 Si at 3.13 Å
   Si (0.000, 0.000, 0.000): 14 Ti at 2.71–3.13 Å
2) P4_2/n, 65.2 Å³ per formula unit, relative energy 0 meV/atom; a = 10.139 Å, c = 5.070 Å; origin choice 2
   Ti (0.431, 0.967, 0.245): 3 Si at 2.55–2.67 Å, 11 Ti at 2.84–3.77 Å
   Ti (0.279, 0.392, 0.970): 4 Si at 2.59–2.65 Å, 12 Ti at 2.86–3.85 Å
   Ti (0.332, 0.858, 0.721): 2 Si at 2.57–2.62 Å, 13 Ti at 2.76–3.85 Å
   Si (0.292, 0.455, 0.463): 9 Ti at 2.55–2.67 Å
3) P6_3/mmc, 62.1 Å³ per formula unit, relative energy 54 meV/atom; a = 5.637 Å, c = 4.512 Å
   Ti (0.343, 0.171, 0.750): 12 Ti at 2.74–3.92 Å, 4 Si at 2.75–2.82 Å
   Si (0.333, 0.667, 0.750): 12 Ti at 2.75–2.82 Å

Relaxed crystal structures (±0.7 kcal/mol per atom)

Na10Zn4Ti4Si5S7O48
Space group P1 (No. 1), 234 atoms in the conventional cell
Cell: a = 8.829 Å, b = 15.144 Å, c = 21.560 Å, α = 90.69 °, β = 90.29 °, γ = 90.10 °
Na: neighbours 5 to 8 O at 2.21–3.05 Å
Ti: neighbours 6 O at 1.75–2.30 Å
Zn: neighbours 5 to 6 O at 1.89–2.35 Å
Si: neighbours 4 O at 1.57–1.73 Å
S: neighbours 4 O at 1.43–1.52 Å
O: neighbours 0 to 1 Si at 1.57–1.73 Å, 0 to 1 Zn at 1.89–2.35 Å, 0 to 3 Na at 2.21–3.05 Å, 0 to 1 S at 1.43–1.52 Å, 0 to 1 Ti at 1.75–2.30 Å
Volume 960.8 Å³ per formula unit, formation energy -4114 kcal/mol

Na6Zn6Ti2SiS11O48
Space group P1 (No. 1), 222 atoms in the conventional cell
Cell: a = 8.607 Å, b = 14.925 Å, c = 21.700 Å, α = 90.00 °, β = 90.26 °, γ = 90.01 °
Na: neighbours 6 to 8 O at 2.23–3.04 Å
Ti: neighbours 6 O at 1.74–2.12 Å
Zn: neighbours 6 O at 1.88–2.29 Å
Si: neighbours 4 O at 1.56–1.70 Å
S: neighbours 4 O at 1.44–1.52 Å
O: neighbours 0 to 1 S at 1.44–1.52 Å, 0 to 1 Zn at 1.88–2.29 Å, 0 to 3 Na at 2.23–3.04 Å, 0 to 1 Si at 1.56–1.70 Å, 0 to 1 Ti at 1.74–2.12 Å
Volume 929.2 Å³ per formula unit, formation energy -3337 kcal/mol

Na6Zn2Ti2Si3S3O24
Space group P1 (No. 1), 120 atoms in the conventional cell
Cell: a = 8.815 Å, b = 8.850 Å, c = 21.505 Å, α = 88.66 °, β = 89.71 °, γ = 60.65 °
Na: neighbours 6 to 8 O at 2.23–3.04 Å
Ti: neighbours 6 O at 1.76–2.65 Å
Zn: neighbours 4 to 5 O at 1.85–2.33 Å
Si: neighbours 4 O at 1.56–1.75 Å
S: neighbours 4 O at 1.43–1.53 Å
O: neighbours 0 to 1 Si at 1.56–1.75 Å, 0 to 1 Zn at 1.85–2.33 Å, 0 to 4 Na at 2.23–3.04 Å, 0 to 1 S at 1.43–1.53 Å, 0 to 1 Ti at 1.76–2.65 Å
Volume 487.3 Å³ per formula unit, formation energy -2166 kcal/mol

Na10Zn6Ti2Si3S9O48
Space group P1 (No. 1), 234 atoms in the conventional cell
Cell: a = 8.835 Å, b = 15.020 Å, c = 21.672 Å, α = 89.67 °, β = 89.36 °, γ = 89.97 °
Na: neighbours 5 to 10 O at 2.22–3.05 Å
Ti: neighbours 6 O at 1.76–2.31 Å
Zn: neighbours 4 to 6 O at 1.81–2.34 Å
Si: neighbours 4 O at 1.58–1.72 Å
S: neighbours 4 O at 1.44–1.52 Å
O: neighbours 0 to 1 Si at 1.58–1.72 Å, 0 to 1 Zn at 1.81–2.34 Å, 0 to 4 Na at 2.22–3.05 Å, 0 to 1 S at 1.44–1.52 Å, 0 to 1 Ti at 1.76–2.31 Å
Volume 958.5 Å³ per formula unit, formation energy -3771 kcal/mol

Na4ZnTi3Si3S3O24
Space group P1 (No. 1), 114 atoms in the conventional cell
Cell: a = 8.681 Å, b = 8.692 Å, c = 21.808 Å, α = 89.97 °, β = 89.63 °, γ = 60.13 °
Na: neighbours 6 to 9 O at 2.20–3.04 Å
Ti: neighbours 6 O at 1.74–2.26 Å
Zn: neighbours 5 to 6 O at 1.91–2.20 Å
Si: neighbours 4 O at 1.55–1.68 Å
S: neighbours 4 O at 1.44–1.51 Å
O: neighbours 0 to 1 Si at 1.55–1.68 Å, 0 to 1 Zn at 1.91–2.20 Å, 0 to 3 Na at 2.20–3.04 Å, 0 to 1 S at 1.44–1.51 Å, 0 to 1 Ti at 1.74–2.26 Å
Volume 475.6 Å³ per formula unit, formation energy -2155 kcal/mol

Na6Zn4Ti4Si3S9O48
Space group P1 (No. 1), 222 atoms in the conventional cell
Cell: a = 8.602 Å, b = 15.005 Å, c = 21.752 Å, α = 89.88 °, β = 89.83 °, γ = 89.88 °
Na: neighbours 6 to 9 O at 2.22–3.03 Å
Ti: neighbours 6 O at 1.73–2.18 Å
Zn: neighbours 5 to 6 O at 1.84–2.35 Å
Si: neighbours 4 O at 1.56–1.71 Å
S: neighbours 4 O at 1.44–1.51 Å
O: neighbours 0 to 1 S at 1.44–1.51 Å, 0 to 1 Zn at 1.84–2.35 Å, 0 to 2 Na at 2.22–3.03 Å, 0 to 1 Ti at 1.73–2.18 Å, 0 to 1 Si at 1.56–1.71 Å
Volume 935.8 Å³ per formula unit, formation energy -3698 kcal/mol

Na10Zr4Ti4Si9S3O48
Space group P1 (No. 1), 234 atoms in the conventional cell
Cell: a = 8.836 Å, b = 15.363 Å, c = 22.397 Å, α = 90.21 °, β = 90.17 °, γ = 90.04 °
Na: neighbours 5 to 8 O at 2.27–3.05 Å
Zr: neighbours 6 O at 1.95–2.38 Å
Ti: neighbours 6 O at 1.80–2.33 Å
Si: neighbours 4 O at 1.59–1.65 Å
S: neighbours 4 O at 1.44–1.50 Å
O: neighbours 0 to 1 S at 1.44–1.50 Å, 0 to 1 Ti at 1.80–2.33 Å, 0 to 3 Na at 2.27–3.05 Å, 0 to 1 Zr at 1.95–2.38 Å, 0 to 1 Si at 1.59–1.65 Å
Volume 1013.4 Å³ per formula unit, formation energy -5126 kcal/mol

Na2Zr4Ti4Si5S7O48
Space group P1 (No. 1), 210 atoms in the conventional cell
Cell: a = 8.712 Å, b = 15.051 Å, c = 22.387 Å, α = 89.65 °, β = 89.94 °, γ = 89.94 °
Na: neighbours 6 O at 2.26–3.05 Å
Zr: neighbours 6 O at 1.89–2.28 Å
Ti: neighbours 6 O at 1.71–2.31 Å
Si: neighbours 4 O at 1.57–1.72 Å
S: neighbours 4 O at 1.43–1.50 Å
O: neighbours 0 to 1 Si at 1.57–1.72 Å, 0 to 1 Zr at 1.89–2.28 Å, 0 to 1 S at 1.43–1.50 Å, 0 to 1 Ti at 1.71–2.31 Å, 0 to 1 Na at 2.26–3.05 Å
Volume 978.5 Å³ per formula unit, formation energy -4148 kcal/mol

MgTi2Si2O8 polymorphs (±2 kcal/mol)

A) P1, 152.8 Å³ per formula unit, energy above the lowest 40.0 kcal/mol; a = 4.803 Å, b = 5.280 Å, c = 6.801 Å, α = 86.7 °, β = 83.4 °, γ = 63.1 °
   Mg: 5 O at 1.97–2.19 Å
   Ti: 5 O at 1.90–2.10 Å, 1 Ti at 2.75 Å
   Si: 4 O at 1.61–1.66 Å
   O: 1 Si at 1.61–1.66 Å, 1 to 2 Ti at 1.90–2.10 Å, 0 to 1 Mg at 1.97–2.19 Å
B) P1, 156.4 Å³ per formula unit, energy above the lowest 37.1 kcal/mol; a = 5.438 Å, b = 5.930 Å, c = 6.002 Å, α = 79.2 °, β = 65.4 °, γ = 62.7 °
   Mg: 6 O at 2.02–2.27 Å
   Ti: 6 O at 1.99–2.18 Å
   Si: 4 O at 1.60–1.66 Å
   O: 1 Si at 1.60–1.66 Å, 0 to 1 Mg at 2.02–2.27 Å, 1 to 2 Ti at 1.99–2.18 Å
C) P1, 152.2 Å³ per formula unit, energy above the lowest 13.7 kcal/mol; a = 4.861 Å, b = 5.423 Å, c = 6.186 Å, α = 91.6 °, β = 97.3 °, γ = 109.3 °
   Mg: 6 O at 1.95–2.31 Å
   Ti: 5 O at 1.92–2.11 Å
   Si: 4 O at 1.61–1.64 Å
   O: 1 Si at 1.61–1.64 Å, 1 to 2 Ti at 1.92–2.11 Å, 0 to 1 Mg at 1.95–2.31 Å
D) Amm2, 141.3 Å³ per formula unit, energy above the lowest 0.0 kcal/mol; a = 6.195 Å, b = 5.532 Å, c = 8.249 Å
   Mg: 4 O at 1.93–2.06 Å
   Ti: 6 O at 1.88–2.26 Å, 1 Ti at 2.83 Å
   Si: 4 O at 1.59–1.66 Å
   O: 1 Si at 1.59–1.66 Å, 0 to 1 Mg at 1.93–2.06 Å, 1 to 2 Ti at 1.88–2.26 Å

Relaxed crystal structure (±0.7 kcal/mol per atom)

Mg3Ti2Si3O12
Space group Ia-3d (No. 230), 160 atoms in the conventional cell
Cell: a = 11.718 Å
Mg ×24 at 0.6250 0.5000 0.7500; neighbours 8 O at 2.25–2.35 Å
Ti ×16 at 0.2500 0.7500 0.7500; neighbours 6 O at 2.01 Å
Si ×24 at 0.7500 0.1250 0.0000; neighbours 4 O at 1.63 Å
O ×96 at 0.8409 0.5350 0.0551; neighbours 1 Si at 1.63 Å, 1 Ti at 2.01 Å, 2 Mg at 2.25–2.35 Å
Volume 201.1 Å³ per formula unit, formation energy −1444 kcal/mol
Same arrangement of atoms: Ca3W2Si3O12, Ca3Ga2Sn3O12, Li3Ti2P3O12, Er3Al3Cr2O12

Mg14TiSi polymorphs (±7 meV/atom)

a) Amm2, 339.3 Å³ per formula unit, energy above the lowest 0 meV/atom; a = 10.171 Å, b = 6.107 Å, c = 10.924 Å
   Mg: 8 to 12 Mg at 3.03–3.20 Å, 0 to 2 Ti at 3.03–3.17 Å, 0 to 2 Si at 3.03–3.13 Å
   Ti: 10 Mg at 3.03–3.17 Å, 2 Si at 3.05 Å
   Si: 10 Mg at 3.03–3.13 Å, 2 Ti at 3.05 Å

b) P-6m2, 340.6 Å³ per formula unit, energy above the lowest 6 meV/atom; a = 6.267 Å, c = 10.013 Å
   Mg: 10 to 12 Mg at 3.01–3.26 Å, 0 to 2 Ti at 3.07–3.13 Å, 0 to 2 Si at 3.02–3.13 Å
   Ti: 12 Mg at 3.07–3.13 Å
   Si: 12 Mg at 3.02–3.13 Å